Crystal structure (calculated, from a machine-learned potential, ±0.05 eV per atom)

### Li3Ag2
Space group P4/mmm (No. 123), 10 atoms in the conventional cell
Cell: a = 3.178 Å, c = 16.040 Å
Li ×2; neighbours 4 Ag at 2.72 Å, 9 Li at 2.94–3.18 Å
Li ×2; neighbours 8 Ag at 2.72 Å, 6 Li at 3.06–3.18 Å
Li ×1; neighbours 8 Ag at 2.72 Å, 6 Li at 3.07–3.18 Å
Li ×1; neighbours 12 Li at 2.94–3.18 Å
Ag ×2; neighbours 8 Li at 2.72 Å, 5 Ag at 3.07–3.18 Å
Ag ×2; neighbours 8 Li at 2.72 Å, 6 Ag at 3.06–3.18 Å
Volume 81.0 Å³ per formula unit, formation energy −0.55 eV per formula unit